Crystal structures of Mg14MoCd (calculated, machine-learned potential, ±7 meV/atom)

A) Amm2, 340.4 Å³ per formula unit, relative energy 3 meV/atom
   Mg: 8 to 12 Mg at 3.02–3.23 Å, 0 to 2 Cd at 3.00–3.16 Å, 0 to 2 Mo at 2.95–3.16 Å
   Cd: 10 Mg at 3.00–3.16 Å, 2 Mo at 3.14 Å
   Mo: 10 Mg at 2.95–3.16 Å, 2 Cd at 3.14 Å

B) P-6m2, 339.4 Å³ per formula unit, relative energy 0 meV/atom
   Mg: 10 to 12 Mg at 3.00–3.25 Å, 0 to 2 Mo at 2.98–3.13 Å, 0 to 2 Cd at 3.11–3.13 Å
   Cd: 12 Mg at 3.11–3.13 Å
   Mo: 12 Mg at 2.98–3.13 Å

---

Crystal structures of Mg14MoCo (±10 kJ/mol)

a) P-6m2, 325.0 Å³ per formula unit, relative energy 36.1 kJ/mol
   Mg: 10 to 12 Mg at 2.91–3.27 Å, 0 to 2 Co at 2.96–3.09 Å, 0 to 2 Mo at 2.99–3.09 Å
   Co: 12 Mg at 2.96–3.09 Å
   Mo: 12 Mg at 2.99–3.09 Å

b) Pm, 331.6 Å³ per formula unit, relative energy 0.0 kJ/mol
   Mg: 8 to 12 Mg at 2.86–3.44 Å, 0 to 2 Co at 2.80–3.18 Å, 0 to 2 Mo at 2.80–3.30 Å
   Co: 1 Mo at 2.36 Å, 9 Mg at 2.80–3.18 Å
   Mo: 1 Co at 2.36 Å, 10 Mg at 2.80–3.30 Å